## Crystal structures (calculated, from a machine-learned potential, ±0.05 eV per atom)

MgGeAs2
Space group I-42d (No. 122), 16 atoms in the conventional cell
Cell: a = 5.928 Å, c = 11.051 Å
Mg ×4 at 0.5000 0.5000 0.5000; neighbours 4 As at 2.60 Å
Ge ×4 at 0.0000 0.5000 0.7500; neighbours 4 As at 2.43 Å
As ×8 at 0.2500 0.7254 0.8750; neighbours 2 Ge at 2.43 Å, 2 Mg at 2.60 Å
Volume 97.1 Å³ per formula unit, formation energy -1.38 eV per formula unit

Ba3Nb6Si4O26
Space group Cm (No. 8), 78 atoms in the conventional cell
Cell: a = 8.958 Å, b = 15.519 Å, c = 7.817 Å, β = 90.11 °
Ba ×4 at 0.3000 0.6999 0.4990; neighbours 13 O at 2.85–3.38 Å
Ba ×2 at 0.8991 0.5000 0.5031; neighbours 13 O at 2.83–3.39 Å
Nb ×4 at 0.6155 0.6172 0.2655; neighbours 6 O at 1.82–2.10 Å
Nb ×2 at 0.2682 0.5000 0.7312; neighbours 6 O at 1.82–2.10 Å
Nb ×4 at 0.1223 0.8795 0.7785; neighbours 6 O at 1.79–2.20 Å
Nb ×2 at 0.7560 0.0000 0.2181; neighbours 6 O at 1.79–2.20 Å
Si ×4 at 0.0011 0.6668 0.7935; neighbours 4 O at 1.60–1.63 Å
Si ×4 at 0.9989 0.6666 0.2038; neighbours 4 O at 1.60–1.63 Å
O ×4 at 0.1115 0.8887 0.4984; neighbours 2 Nb at 1.82–2.20 Å, 3 Ba at 3.10–3.38 Å
O ×2 at 0.7771 0.0000 0.4984; neighbours 2 Nb at 1.82–2.20 Å, 3 Ba at 3.11–3.39 Å
O ×4 at 0.6033 0.9087 0.7129; neighbours 1 Si at 1.62 Å, 1 Nb at 2.05 Å, 2 Ba at 2.83–2.96 Å
O ×4 at 0.5633 0.7435 0.7144; neighbours 1 Si at 1.62 Å, 1 Nb at 2.04 Å, 2 Ba at 2.85–2.97 Å
O ×4 at 0.3349 0.8467 0.7142; neighbours 1 Si at 1.63 Å, 1 Nb at 2.04 Å, 2 Ba at 2.85–2.95 Å
O ×4 at 0.8345 0.6534 0.2839; neighbours 1 Si at 1.61 Å, 1 Nb at 2.04 Å, 2 Ba at 2.85–2.99 Å
O ×4 at 0.6021 0.9099 0.2827; neighbours 1 Si at 1.63 Å, 1 Nb at 2.03 Å, 2 Ba at 2.87–2.98 Å
O ×4 at 0.5621 0.7445 0.2841; neighbours 1 Si at 1.62 Å, 1 Nb at 2.04 Å, 2 Ba at 2.85–2.97 Å
O ×4 at 0.5001 0.8333 0.9986; neighbours 2 Si at 1.60 Å
O ×4 at 0.6404 0.6402 0.0028; neighbours 2 Nb at 1.79–2.10 Å
O ×2 at 0.7192 0.0000 0.9935; neighbours 2 Nb at 1.79–2.10 Å
O ×4 at 0.9119 0.9096 0.7666; neighbours 2 Nb at 1.92–1.94 Å, 1 Ba at 2.87 Å
O ×2 at 0.6806 0.5000 0.2297; neighbours 2 Nb at 1.93 Å, 1 Ba at 2.89 Å
O ×4 at 0.4080 0.5896 0.2302; neighbours 2 Nb at 1.93–1.95 Å, 1 Ba at 2.88 Å
O ×2 at 0.6799 0.5000 0.7678; neighbours 2 Nb at 1.94 Å, 1 Ba at 2.85 Å
Volume 543.4 Å³ per formula unit, formation energy -122.53 eV per formula unit

## Crystal structure (±1.2 kcal/mol per atom)

SrYPb2
Space group Amm2 (No. 38), 8 atoms in the conventional cell
Cell: a = 3.590 Å, b = 7.383 Å, c = 8.859 Å
Sr ×2 at 0.0000 0.5000 0.6292
Y ×2 at 0.0000 0.5000 0.1210
Pb ×4 at 0.5000 0.7554 0.8749
Volume 117.4 Å³ per formula unit, formation energy -54 kcal/mol